## Relaxed crystal structures (computed, ±0.05 eV/atom)

TcH2NO2
Space group P1 (No. 1), 24 atoms in the conventional cell
Cell: a = 5.605 Å, b = 5.639 Å, c = 8.199 Å, α = 77.39 °, β = 75.84 °, γ = 61.96 °
Tc ×1 at 0.8629 0.8889 0.8395
Tc ×1 at 0.4214 0.8708 0.8345
Tc ×1 at 0.8257 0.8440 0.4725
Tc ×1 at 0.8587 0.4381 0.8368
H ×1 at 0.2946 0.5828 0.1747
H ×1 at 0.0734 0.3356 0.4642
H ×1 at 0.1408 0.1560 0.0888
H ×1 at 0.4410 0.2713 0.2670
H ×1 at 0.3366 0.9574 0.4678
H ×1 at 0.9595 0.4549 0.2824
H ×1 at 0.3118 0.3139 0.9600
H ×1 at 0.5277 0.7441 0.3285
N ×1 at 0.3191 0.4681 0.2892
N ×1 at 0.0506 0.4855 0.3643
N ×1 at 0.1980 0.2140 0.9647
N ×1 at 0.5144 0.8964 0.3835
O ×1 at 0.1753 0.7316 0.9581
O ×1 at 0.0850 0.0960 0.7095
O ×1 at 0.6203 0.6052 0.6674
O ×1 at 0.6089 0.0683 0.6693
O ×1 at 0.0553 0.6342 0.6667
O ×1 at 0.6648 0.6942 0.0126
O ×1 at 0.9475 0.0445 0.3378
O ×1 at 0.7065 0.2042 0.9599
Volume 55.0 Å³ per formula unit, formation energy −0.718 eV/atom

---

KTmBr3
Space group Pnma (No. 62), 20 atoms in the conventional cell
Cell: a = 8.041 Å, b = 10.927 Å, c = 7.533 Å
K ×4 at 0.9160 0.2500 0.5305
Tm ×4 at 0.5000 0.0000 0.5000
Br ×8 at 0.6944 0.0602 0.8130
Br ×4 at 0.0364 0.2500 0.1210
Volume 165.5 Å³ per formula unit, formation energy −2.060 eV/atom

---

Cr3Ti3Sb2O16
Space group P1 (No. 1), 24 atoms in the conventional cell
Cell: a = 5.835 Å, b = 5.864 Å, c = 9.149 Å, α = 89.87 °, β = 89.89 °, γ = 60.26 °
Ti ×1 at 0.3332 0.8337 0.2108
Ti ×1 at 0.8278 0.3356 0.2139
Ti ×1 at 0.1573 0.1774 0.7002
Cr ×1 at 0.8262 0.8304 0.2093
Cr ×1 at 0.1762 0.6569 0.7093
Cr ×1 at 0.6638 0.1547 0.7221
Sb ×1 at 0.6673 0.6751 0.4907
Sb ×1 at 0.3328 0.3402 0.9887
O ×1 at 0.3401 0.8366 0.6022
O ×1 at 0.5178 0.5255 0.3423
O ×1 at 0.6579 0.6613 0.1025
O ×1 at 0.9984 0.0029 0.3071
O ×1 at 0.9947 0.0022 0.8037
O ×1 at 0.8282 0.3428 0.6014
O ×1 at 0.5168 0.9588 0.3390
O ×1 at 0.9545 0.5215 0.3401
O ×1 at 0.1709 0.1755 0.1043
O ×1 at 0.8355 0.8308 0.6022
O ×1 at 0.0478 0.4696 0.8379
O ×1 at 0.4868 0.0395 0.8406
O ×1 at 0.3516 0.3171 0.6053
O ×1 at 0.1691 0.6653 0.1003
O ×1 at 0.4877 0.4714 0.8389
O ×1 at 0.6575 0.1753 0.1031
Volume 271.9 Å³ per formula unit, formation energy −2.350 eV/atom

---

Na3MnF6
Space group P2_1/c (No. 14), 20 atoms in the conventional cell
Cell: a = 5.402 Å, b = 5.620 Å, c = 9.575 Å, β = 122.69 °
Na ×4 at 0.7349 0.4412 0.7481
Na ×2 at 0.0000 0.5000 0.5000
Mn ×2 at 0.5000 0.5000 0.0000
F ×4 at 0.4046 0.7775 0.0690
F ×4 at 0.7192 0.6753 0.9399
F ×4 at 0.1413 0.9401 0.2640
Volume 122.3 Å³ per formula unit, formation energy −2.950 eV/atom

---

KDyMo2O8
Space group P-1 (No. 2), 24 atoms in the conventional cell
Cell: a = 5.228 Å, b = 6.832 Å, c = 10.587 Å, α = 93.89 °, β = 103.12 °, γ = 112.41 °
K ×2 at 0.1903 0.3048 0.0565
Dy ×2 at 0.6931 0.8142 0.5609
Mo ×2 at 0.5730 0.9388 0.2178
Mo ×2 at 0.9571 0.5723 0.3297
O ×2 at 0.8281 0.9393 0.3724
O ×2 at 0.2853 0.4842 0.5657
O ×2 at 0.7440 0.9994 0.0958
O ×2 at 0.5733 0.8704 0.7498
O ×2 at 0.0534 0.3552 0.3057
O ×2 at 0.2837 0.6934 0.1567
O ×2 at 0.2781 0.8154 0.4153
O ×2 at 0.7579 0.5890 0.1814
Volume 167.7 Å³ per formula unit, formation energy −2.562 eV/atom

---

Li2FeSi2O6
Space group Fdd2 (No. 43), 264 atoms in the conventional cell
Cell: a = 6.182 Å, b = 20.926 Å, c = 23.706 Å
Li ×8 at 0.7500 0.2500 0.4858
Li ×8 at 0.7500 0.2500 0.1596
Li ×16 at 0.4999 0.3144 0.2706
Li ×16 at 0.0016 0.3597 0.4319
Fe ×8 at 0.7500 0.2500 0.3684
Fe ×16 at 0.4958 0.3291 0.0737
Si ×8 at 0.2500 0.2500 0.1646
Si ×8 at 0.2500 0.2500 0.4821
Si ×16 at 0.0082 0.3093 0.2600
Si ×16 at 0.5080 0.3597 0.4324
O ×16 at 0.0356 0.2572 0.2070
O ×16 at 0.5321 0.2614 0.0167
O ×16 at 0.9753 0.2647 0.3132
O ×16 at 0.7233 0.3172 0.4271
O ×16 at 0.2910 0.3140 0.4412
O ×16 at 0.2719 0.3158 0.1316
O ×16 at 0.7852 0.3490 0.2429
O ×16 at 0.7197 0.3399 0.1330
O ×16 at 0.2205 0.3533 0.2618
Volume 127.8 Å³ per formula unit, formation energy −2.635 eV/atom

---

GaI3O9
Space group P6_3 (No. 173), 26 atoms in the conventional cell
Cell: a = 9.063 Å, c = 5.249 Å
Ga ×2 at 0.3333 0.6667 0.8952
I ×6 at 0.6633 0.9769 0.2549
O ×6 at 0.7798 0.9492 0.0048
O ×6 at 0.4495 0.8737 0.1081
O ×6 at 0.1915 0.4775 0.6656
Volume 186.7 Å³ per formula unit, formation energy −0.691 eV/atom

---

MgCo4Te8O20
Space group P1 (No. 1), 33 atoms in the conventional cell
Cell: a = 6.227 Å, b = 7.052 Å, c = 10.810 Å, α = 92.00 °, β = 93.40 °, γ = 90.49 °
Mg ×1 at 0.9609 0.3323 0.6194
Co ×1 at 0.7396 0.0052 0.9425
Co ×1 at 0.2452 0.9863 0.0539
Co ×1 at 0.7824 0.5398 0.4299
Co ×1 at 0.3357 0.5125 0.5552
Te ×1 at 0.5179 0.1427 0.6569
Te ×1 at 0.9990 0.1251 0.3468
Te ×1 at 0.9928 0.3862 0.8876
Te ×1 at 0.4782 0.3772 0.1659
Te ×1 at 0.5073 0.6170 0.8586
Te ×1 at 0.9490 0.6313 0.1550
Te ×1 at 0.4704 0.8859 0.3406
Te ×1 at 0.0192 0.8642 0.6832
O ×1 at 0.8636 0.0492 0.5901
O ×1 at 0.2334 0.9856 0.4332
O ×1 at 0.0482 0.1273 0.9269
O ×1 at 0.5342 0.1538 0.0787
O ×1 at 0.6408 0.2086 0.8141
O ×1 at 0.1636 0.1704 0.2134
O ×1 at 0.2661 0.2882 0.6655
O ×1 at 0.6915 0.3420 0.2940
O ×1 at 0.6347 0.3562 0.5761
O ×1 at 0.0603 0.3545 0.4394
O ×1 at 0.6630 0.5537 0.0875
O ×1 at 0.2808 0.4918 0.9460
O ×1 at 0.9740 0.6428 0.5788
O ×1 at 0.4843 0.6661 0.4328
O ×1 at 0.3533 0.6662 0.7114
O ×1 at 0.8397 0.7391 0.2992
O ×1 at 0.8084 0.8105 0.7925
O ×1 at 0.3133 0.7922 0.2015
O ×1 at 0.4541 0.8541 0.9335
O ×1 at 0.9451 0.8421 0.0583
Volume 473.5 Å³ per formula unit, formation energy −1.218 eV/atom

## Relaxed crystal structures (±1.5 kcal/mol per atom)

Tb2SnS5
Space group Pbam (No. 55), 16 atoms in the conventional cell
Cell: a = 7.657 Å, b = 11.233 Å, c = 3.789 Å
Tb ×4; neighbours 8 S at 2.73–2.95 Å
Sn ×2; neighbours 6 S at 2.54–2.57 Å
S ×4; neighbours 2 Sn at 2.54 Å, 2 Tb at 2.82–2.90 Å
S ×4; neighbours 1 Sn at 2.57 Å, 4 Tb at 2.88–2.95 Å
S ×2; neighbours 4 Tb at 2.73 Å
Volume 163.0 Å³ per formula unit, formation energy -313 kcal/mol

Ca6Co3FeO12
Space group R32 (No. 155), 66 atoms in the conventional cell
Cell: a = 9.039 Å, c = 10.342 Å
Ca ×9; neighbours 8 O at 2.33–2.53 Å
Ca ×9; neighbours 8 O at 2.33–2.52 Å
Fe ×3; neighbours 6 O at 2.05 Å, 2 Co at 2.59 Å
Co ×6; neighbours 6 O at 1.91 Å, 1 Fe at 2.59 Å, 1 Co at 2.59 Å
Co ×3; neighbours 6 O at 2.05 Å, 2 Co at 2.59 Å
O ×18; neighbours 2 Co at 1.91–2.05 Å, 4 Ca at 2.33–2.52 Å
O ×18; neighbours 1 Co at 1.91 Å, 1 Fe at 2.05 Å, 4 Ca at 2.33–2.53 Å
Volume 243.9 Å³ per formula unit, formation energy -1250 kcal/mol

Sr2CuTeO2
Space group P4/mmm (No. 123), 6 atoms in the conventional cell
Cell: a = 3.983 Å, c = 7.146 Å
Sr ×2; neighbours 4 O at 2.57 Å, 4 Te at 3.42 Å
Cu ×1; neighbours 4 O at 1.99 Å
Te ×1; neighbours 8 Sr at 3.42 Å
O ×2; neighbours 2 Cu at 1.99 Å, 4 Sr at 2.57 Å
Volume 113.3 Å³ per formula unit, formation energy -280 kcal/mol
Same arrangement of atoms: Ba2CuSO2

KU2H5C4O15
Space group P2_1/m (No. 11), 54 atoms in the conventional cell
Cell: a = 5.634 Å, b = 13.622 Å, c = 9.254 Å, β = 99.10 °
K ×2; neighbours 9 O at 2.76–3.36 Å
U ×4; neighbours 7 O at 1.77–2.46 Å
H ×4; neighbours 1 O at 0.97 Å
H ×4; neighbours 1 O at 0.96 Å
H ×2; neighbours 1 O at 0.99 Å
C ×4; neighbours 2 O at 1.25 Å, 1 C at 1.52 Å
C ×4; neighbours 2 O at 1.25 Å, 1 C at 1.53 Å
O ×4; neighbours 1 C at 1.25 Å, 1 U at 2.43 Å
O ×4; neighbours 1 C at 1.25 Å, 1 U at 2.45 Å, 1 K at 2.76 Å
O ×4; neighbours 1 U at 1.77 Å
O ×4; neighbours 1 U at 1.78 Å, 1 K at 2.85 Å
O ×2; neighbours 1 H at 0.99 Å, 2 U at 2.29 Å
O ×4; neighbours 1 C at 1.25 Å, 1 U at 2.46 Å
O ×4; neighbours 1 C at 1.25 Å, 1 U at 2.41 Å, 1 K at 2.92 Å
O ×2; neighbours 2 H at 0.96 Å, 2 K at 2.91–3.36 Å
O ×2; neighbours 2 H at 0.97 Å, 1 K at 2.97 Å
Volume 350.7 Å³ per formula unit, formation energy -1176 kcal/mol

LaCrSe2O
Space group Pnma (No. 62), 20 atoms in the conventional cell
Cell: a = 8.624 Å, b = 3.823 Å, c = 11.528 Å
La ×4; neighbours 3 O at 2.35–2.46 Å, 7 Se at 3.11–4.02 Å
Cr ×4; neighbours 1 O at 1.96 Å, 5 Se at 2.51–2.60 Å
Se ×4; neighbours 2 Cr at 2.60 Å, 5 La at 3.24–4.02 Å
Se ×4; neighbours 3 Cr at 2.51–2.54 Å, 2 La at 3.11–3.16 Å
O ×4; neighbours 1 Cr at 1.96 Å, 3 La at 2.35–2.46 Å
Volume 95.0 Å³ per formula unit, formation energy -244 kcal/mol

Li4CrVW2O12
Space group P1 (No. 1), 20 atoms in the conventional cell
Cell: a = 5.032 Å, b = 5.334 Å, c = 7.316 Å, α = 85.20 °, β = 89.91 °, γ = 89.90 °
Li ×1; neighbours 6 O at 1.99–2.29 Å
Li ×1; neighbours 5 O at 1.95–2.48 Å
Li ×1; neighbours 6 O at 1.95–2.28 Å
Li ×1; neighbours 6 O at 1.97–2.38 Å
V ×1; neighbours 6 O at 1.70–2.13 Å
Cr ×1; neighbours 6 O at 1.96–1.99 Å
W ×1; neighbours 6 O at 1.79–2.18 Å
W ×1; neighbours 6 O at 1.80–2.17 Å
O ×1; neighbours 1 W at 1.79 Å, 1 Li at 1.99 Å, 1 V at 2.13 Å
O ×1; neighbours 1 W at 1.89 Å, 2 Li at 1.96–2.28 Å, 1 Cr at 1.98 Å
O ×1; neighbours 1 W at 1.89 Å, 3 Li at 1.97–2.43 Å, 1 Cr at 1.97 Å
O ×1; neighbours 1 V at 1.71 Å, 1 Li at 2.00 Å, 1 W at 2.15 Å
O ×1; neighbours 1 W at 1.89 Å, 2 Li at 1.95–2.23 Å, 1 Cr at 1.97 Å
O ×1; neighbours 1 W at 1.80 Å, 2 Li at 2.03–2.48 Å, 1 V at 2.10 Å
O ×1; neighbours 1 V at 1.71 Å, 2 Li at 2.00–2.31 Å, 1 W at 2.17 Å
O ×1; neighbours 1 W at 1.89 Å, 1 Cr at 1.98 Å, 3 Li at 1.99–2.38 Å
O ×1; neighbours 1 W at 1.79 Å, 1 Li at 1.99 Å, 1 V at 2.13 Å
O ×1; neighbours 1 W at 1.90 Å, 3 Li at 1.95–2.27 Å, 1 Cr at 1.96 Å
O ×1; neighbours 1 W at 1.87 Å, 2 Li at 1.98–2.17 Å, 1 Cr at 1.99 Å
O ×1; neighbours 1 V at 1.70 Å, 1 Li at 1.99 Å, 1 W at 2.18 Å
Volume 195.7 Å³ per formula unit, formation energy -1082 kcal/mol